Crystal structure (computed, from a machine-learned potential, ±5 kJ/mol per atom)

ScZn
Space group Pm-3m (No. 221), 2 atoms in the conventional cell
Cell: a = 3.336 Å
Sc ×1 at 0.0000 0.0000 0.0000; neighbours 8 Zn at 2.89 Å, 6 Sc at 3.34 Å
Zn ×1 at 0.5000 0.5000 0.5000; neighbours 8 Sc at 2.89 Å
Volume 37.1 Å³ per formula unit, formation energy -71 kJ/mol